## Relaxed crystal structure (computed, from a machine-learned potential, ±1.2 kcal/mol per atom)

DyNi2Ge2
Space group I4/mmm (No. 139), 10 atoms in the conventional cell
Cell: a = 4.016 Å, c = 9.793 Å
Dy ×2 at 0.5000 0.5000 0.5000; neighbours 10 Ge at 3.10–3.65 Å, 8 Ni at 3.17 Å, 4 Dy at 4.02 Å
Ni ×4 at 0.0000 0.5000 0.7500; neighbours 4 Ge at 2.34 Å, 4 Ni at 2.84 Å, 4 Dy at 3.17 Å
Ge ×4 at 0.0000 0.0000 0.6271; neighbours 4 Ni at 2.34 Å, 1 Ge at 2.49 Å, 5 Dy at 3.10–3.65 Å
Volume 79.0 Å³ per formula unit, formation energy -89 kcal/mol
Same arrangement of atoms: NdNi2Ge2, NdRu2Si2, EuNi2Si2, GdRu2Si2